# Reaction energies between solids at 0 K (computed, from a machine-learned potential)

3 TiO2 + PbO = PbTi3O7
Formation energies (kJ/mol): TiO2 -949; PbO -217; PbTi3O7 -3099.
ΔE = 1×(-3099) − 3×(-949) − 1×(-217) = -35 ± 18 kJ/mol

SrF2 + 5 LaF3 = SrLa5F17
Formation energies (kJ/mol): SrF2 -1231.9; LaF3 -1724.6; SrLa5F17 -9783.6.
ΔE = 1×(-9783.6) − 1×(-1231.9) − 5×(-1724.6) ≈ 71 ± 16 kJ/mol

Fe2O3 + 3 TeO2 = Fe2Te3O9
Formation energies (kJ/mol): Fe2O3 -830.3; TeO2 -325.1; Fe2Te3O9 -1813.8.
ΔE = 1×(-1813.8) − 1×(-830.3) − 3×(-325.1) ≈ -8 ± 40 kJ/mol

FeF3 + 2 LiF = Li2FeF5
Formation energies (kJ/mol): FeF3 -996.5; LiF -619.8; Li2FeF5 -2238.2.
ΔE = 1×(-2238.2) − 1×(-996.5) − 2×(-619.8) ≈ -2 ± 6 kJ/mol

---

# Crystal structures (±1.2 kcal/mol per atom)

### TiO2
Space group Cmcm (No. 63), 24 atoms in the conventional cell
Cell: a = 2.913 Å, b = 9.347 Å, c = 10.047 Å
Ti ×8 at 0.5000 0.3661 0.5835; neighbours 6 O at 1.81–2.14 Å
O ×8 at 0.0000 0.2422 0.8960; neighbours 3 Ti at 1.87–2.14 Å
O ×4 at 0.5000 0.4392 0.7500; neighbours 2 Ti at 1.81 Å
O ×4 at 0.5000 0.0000 0.5000; neighbours 4 Ti at 2.10 Å
Volume 34.2 Å³ per formula unit, formation energy −215 kcal/mol

### AgZnP3O9
Space group Pcca (No. 54), 112 atoms in the conventional cell
Cell: a = 13.911 Å, b = 10.700 Å, c = 9.921 Å
Zn ×4 at 0.5000 0.5000 0.0000; neighbours 6 O at 2.04–2.10 Å
Zn ×4 at 0.7500 0.0000 0.5341; neighbours 6 O at 2.02–2.14 Å
Ag ×8 at 0.8765 0.2515 0.9772; neighbours 6 O at 2.34–2.68 Å
P ×8 at 0.6008 0.0296 0.7855; neighbours 4 O at 1.48–1.60 Å
P ×8 at 0.6262 0.2488 0.9521; neighbours 4 O at 1.48–1.60 Å
P ×8 at 0.6490 0.4537 0.7618; neighbours 4 O at 1.49–1.60 Å
O ×4 at 0.0000 0.0324 0.7500; neighbours 2 P at 1.59 Å
O ×8 at 0.6496 0.0702 0.6605; neighbours 1 P at 1.48 Å, 1 Zn at 2.02 Å, 1 Ag at 2.68 Å
O ×8 at 0.8480 0.0560 0.8790; neighbours 1 P at 1.49 Å, 1 Zn at 2.14 Å, 1 Ag at 2.34 Å
O ×8 at 0.5654 0.1515 0.8651; neighbours 2 P at 1.60 Å
O ×8 at 0.2020 0.8181 0.4717; neighbours 1 P at 1.48 Å, 1 Zn at 2.06 Å, 1 Ag at 2.59 Å
O ×8 at 0.9448 0.6746 0.0271; neighbours 1 P at 1.48 Å, 1 Zn at 2.04 Å, 1 Ag at 2.61 Å
O ×4 at 0.7500 0.5000 0.2063; neighbours 2 P at 1.59 Å
O ×8 at 0.9088 0.4159 0.1427; neighbours 1 P at 1.49 Å, 1 Zn at 2.10 Å, 1 Ag at 2.45 Å
O ×8 at 0.6077 0.4553 0.3592; neighbours 1 P at 1.49 Å, 1 Zn at 2.10 Å, 1 Ag at 2.48 Å
O ×8 at 0.8191 0.3303 0.3412; neighbours 2 P at 1.60 Å
Volume 184.6 Å³ per formula unit, formation energy −704 kcal/mol

### Na2Ti2Si2O11
Space group P-1 (No. 2), 34 atoms in the conventional cell
Cell: a = 5.332 Å, b = 6.998 Å, c = 12.575 Å, α = 101.39 °, β = 98.05 °, γ = 90.79 °
Na ×2 at 0.1872 0.7426 0.7859; neighbours 8 O at 2.50–2.70 Å
Na ×2 at 0.2548 0.8955 0.5182; neighbours 7 O at 2.26–2.79 Å
Ti ×2 at 0.1696 0.2338 0.7345; neighbours 5 O at 1.77–1.94 Å
Ti ×2 at 0.2208 0.3864 0.4960; neighbours 6 O at 1.80–2.18 Å, 1 Ti at 2.86 Å
Si ×2 at 0.6783 0.9313 0.7173; neighbours 4 O at 1.60–1.64 Å
Si ×2 at 0.6598 0.5025 0.7295; neighbours 4 O at 1.59–1.67 Å
O ×2 at 0.6790 0.7388 0.7725; neighbours 2 Si at 1.63 Å, 2 Na at 2.65–2.69 Å
O ×2 at 0.5929 0.4574 0.5933; neighbours 1 Si at 1.67 Å, 2 Ti at 2.05–2.18 Å, 1 Na at 2.78 Å
O ×2 at 0.6628 0.8547 0.5848; neighbours 1 Si at 1.64 Å, 1 Ti at 1.95 Å, 2 Na at 2.26–2.44 Å
O ×2 at 0.5884 0.2271 0.0050; neighbours 1 O at 1.20 Å, 1 Na at 2.70 Å
O ×2 at 0.0887 0.6201 0.5838; neighbours 2 Ti at 1.80–1.98 Å, 2 Na at 2.44–2.50 Å
O ×2 at 0.8747 0.7830 0.4092; neighbours 2 Ti at 1.77–1.95 Å, 2 Na at 2.31–2.40 Å
O ×2 at 0.9304 0.4273 0.7698; neighbours 1 Si at 1.59 Å, 1 Ti at 1.90 Å, 1 Na at 2.54 Å
O ×2 at 0.9461 0.0436 0.7662; neighbours 1 Si at 1.60 Å, 1 Ti at 1.91 Å, 1 Na at 2.52 Å
O ×2 at 0.3683 0.2598 0.9825; neighbours 1 O at 1.20 Å
O ×2 at 0.4254 0.4326 0.7816; neighbours 1 Si at 1.60 Å, 1 Ti at 1.88 Å, 1 Na at 2.52 Å
O ×2 at 0.4235 0.0392 0.7403; neighbours 1 Si at 1.60 Å, 1 Ti at 1.94 Å, 2 Na at 2.61–2.79 Å
Volume 227.5 Å³ per formula unit, formation energy −1041 kcal/mol

### Nd3Sn7
Space group Cmmm (No. 65), 20 atoms in the conventional cell
Cell: a = 4.466 Å, b = 25.772 Å, c = 4.550 Å
Nd ×4 at 0.0000 0.6847 0.0000; neighbours 10 Sn at 3.22–3.51 Å, 7 Nd at 4.04–4.76 Å
Nd ×2 at 0.0000 0.5000 0.0000; neighbours 12 Sn at 3.19–3.35 Å, 6 Nd at 4.47–4.76 Å
Sn ×4 at 0.0000 0.5954 0.5000; neighbours 6 Sn at 3.19–3.32 Å, 4 Nd at 3.24–3.35 Å
Sn ×4 at 0.0000 0.7884 0.5000; neighbours 2 Sn at 2.98 Å, 6 Nd at 3.26–3.51 Å
Sn ×4 at 0.0000 0.9051 0.0000; neighbours 6 Sn at 3.19–3.34 Å, 4 Nd at 3.22–3.31 Å
Sn ×2 at 0.0000 0.0000 0.5000; neighbours 4 Nd at 3.19 Å, 8 Sn at 3.32–3.34 Å
Volume 261.8 Å³ per formula unit, formation energy −167 kcal/mol

---

# ATiO3, A = Ca, Sr and Ba, space group Pm-3m (No. 221) (±0.7 kcal/mol per atom)

compound: CaTiO3, SrTiO3, BaTiO3
a (Å): 3.839, 3.888, 3.971
volume per formula unit (Å³): 56.6, 58.8, 62.6
A–O distance (Å): 2.71, 2.75, 2.81
energy of formation (kcal/mol): -391, -401, -396

---

# Lowest-energy products of mixtures of solids, 0 K

TiO2 + 2 Mg = Ti + 2 MgO
Formation energies (eV): TiO2 -9.833; Mg 0.000; Ti 0.000; MgO -6.257.
ΔE = 1×(0.000) + 2×(-6.257) − 1×(-9.833) − 2×(0.000) ≈ -2.68 ± 0.1 eV

Ho2Se3 + PbSe: no products of lower energy found

PtF4 + CoF3: no products of lower energy found

---

# Bond lengths by coordination number

bond  neighbours  average length, median (Å)  average length, middle 80% (Å)  crystals  example
Ti–O  4           1.83                        1.80–1.95                       178       Zn2Ti2O5
Zr–O  4           2.04                        1.97–2.14                       7         Li3ZrO3
Hf–O  4           2.00                        1.96–2.15                       6         Li4HfO4

---

# Reaction energies between solids at 0 K

TiO2 + Ga2O3 -> Ga2TiO5   0.38 ± 0.13 eV
Nb2O5 + 3 La2O3 -> 2 La3NbO7   -3.40 ± 0.4 eV
B2S3 + 3 K2S -> 2 K3BS3   -3.07 ± 0.3 eV
4 BaO + Al2O3 -> Ba4Al2O7   -1.58 ± 0.2 eV